Relaxed crystal structures (computed, ±0.03 eV/atom)

BaAl2Si2O8
Space group P-3m1 (No. 164), 13 atoms in the conventional cell
Cell: a = 5.350 Å, c = 7.682 Å
Ba ×1 at 0.0000 0.0000 0.0000; neighbours 12 O at 3.08 Å
Al ×2 at 0.3333 0.6667 0.7075; neighbours 4 O at 1.70–1.74 Å
Si ×2 at 0.6667 0.3333 0.7202; neighbours 4 O at 1.59–1.62 Å
O ×6 at 0.9904 0.4952 0.8001; neighbours 1 Si at 1.62 Å, 1 Al at 1.74 Å, 2 Ba at 3.08 Å
O ×2 at 0.3333 0.6667 0.4862; neighbours 1 Si at 1.59 Å, 1 Al at 1.70 Å
Volume 190.4 Å³ per formula unit, formation energy -3.414 eV/atom

BaAl2Si2O8
Space group P2_1/c (No. 14), 52 atoms in the conventional cell
Cell: a = 8.540 Å, b = 9.561 Å, c = 9.046 Å, β = 90.18 °
Ba ×4 at 0.7510 0.9116 0.3975; neighbours 10 O at 2.72–3.56 Å
Al ×4 at 0.4309 0.4219 0.7248; neighbours 4 O at 1.73–1.76 Å
Al ×4 at 0.0720 0.6933 0.5632; neighbours 4 O at 1.72–1.76 Å
Si ×4 at 0.0626 0.4169 0.7325; neighbours 4 O at 1.61–1.63 Å
Si ×4 at 0.4413 0.6989 0.5679; neighbours 4 O at 1.60–1.63 Å
O ×4 at 0.2409 0.4130 0.7950; neighbours 1 Si at 1.62 Å, 1 Al at 1.75 Å, 2 Ba at 2.78–3.56 Å
O ×4 at 0.2651 0.6635 0.5197; neighbours 1 Si at 1.60 Å, 1 Al at 1.72 Å
O ×4 at 0.9493 0.6857 0.4085; neighbours 1 Si at 1.61 Å, 1 Al at 1.75 Å, 1 Ba at 2.75 Å
O ×4 at 0.5601 0.6853 0.4292; neighbours 1 Si at 1.62 Å, 1 Al at 1.73 Å, 1 Ba at 2.72 Å
O ×4 at 0.0459 0.8641 0.6308; neighbours 1 Si at 1.63 Å, 1 Al at 1.76 Å, 2 Ba at 2.77–3.31 Å
O ×4 at 0.5008 0.9094 0.1957; neighbours 1 Si at 1.63 Å, 1 Al at 1.74 Å, 1 Ba at 2.81 Å
O ×4 at 0.0022 0.9273 0.1937; neighbours 1 Si at 1.61 Å, 1 Al at 1.76 Å, 1 Ba at 2.84 Å
O ×4 at 0.4554 0.6401 0.1271; neighbours 1 Si at 1.63 Å, 1 Al at 1.76 Å, 2 Ba at 2.82–3.31 Å
Volume 184.6 Å³ per formula unit, formation energy -3.436 eV/atom

BaAl2W4Si3O10
Space group P2_12_12 (No. 18), 40 atoms in the conventional cell
Cell: a = 9.524 Å, b = 10.287 Å, c = 6.514 Å
Ba ×2 at 0.5000 0.0000 0.4388; neighbours 6 O at 2.88–3.33 Å
Al ×4 at 0.8694 0.1437 0.6232; neighbours 4 O at 1.72–1.83 Å
Si ×4 at 0.6521 0.3813 0.6043; neighbours 4 O at 1.59–1.69 Å
Si ×2 at 0.5000 0.5000 0.9837; neighbours 4 O at 1.63 Å
W ×4 at 0.9791 0.3207 0.0849; neighbours 2 W at 2.28–2.40 Å, 1 O at 2.40 Å
W ×4 at 0.6469 0.0220 0.9450; neighbours 3 W at 2.28–2.83 Å, 1 O at 2.30 Å
O ×4 at 0.8786 0.0695 0.8780; neighbours 1 Si at 1.63 Å, 1 Al at 1.83 Å, 1 W at 2.30 Å
O ×4 at 0.7886 0.2931 0.6246; neighbours 1 Si at 1.59 Å, 1 Al at 1.72 Å, 1 Ba at 2.96 Å
O ×4 at 0.8005 0.0276 0.4547; neighbours 1 Si at 1.62 Å, 1 Al at 1.75 Å, 1 Ba at 2.88 Å
O ×4 at 0.5709 0.3905 0.8349; neighbours 2 Si at 1.63–1.69 Å, 1 W at 2.40 Å
O ×4 at 0.5403 0.3217 0.4481; neighbours 1 Si at 1.60 Å, 1 Al at 1.73 Å, 1 Ba at 3.33 Å
Volume 319.1 Å³ per formula unit, formation energy -1.829 eV/atom

Ba2AlSn3O7
Space group P1 (No. 1), 13 atoms in the conventional cell
Cell: a = 3.725 Å, b = 5.315 Å, c = 10.951 Å, α = 89.37 °, β = 89.71 °, γ = 89.81 °
Ba ×1 at 0.4964 0.9787 0.1741; neighbours 7 O at 2.62–3.29 Å
Ba ×1 at 0.5167 0.0198 0.8195; neighbours 7 O at 2.69–3.11 Å
Al ×1 at 0.3209 0.0131 0.5002; neighbours 4 O at 1.81 Å
Sn ×1 at 0.0006 0.5411 0.3820; neighbours 4 O at 1.93–2.24 Å, 1 Sn at 2.67 Å
Sn ×1 at 0.0036 0.4825 0.6242; neighbours 4 O at 1.94–2.27 Å, 1 Sn at 2.67 Å
Sn ×1 at 0.0052 0.4972 0.0066; neighbours 3 O at 2.03–2.35 Å
O ×1 at 0.0149 0.8770 0.9829; neighbours 1 Sn at 2.03 Å, 4 Ba at 2.69–2.89 Å
O ×1 at 0.4871 0.7558 0.4094; neighbours 1 Al at 1.81 Å, 2 Sn at 2.17–2.24 Å, 1 Ba at 2.82 Å
O ×1 at 0.4879 0.2665 0.5932; neighbours 1 Al at 1.81 Å, 2 Sn at 2.16–2.27 Å, 1 Ba at 2.79 Å
O ×1 at 0.1065 0.1620 0.3706; neighbours 1 Al at 1.81 Å, 1 Sn at 2.06 Å, 2 Ba at 2.77–3.29 Å
O ×1 at 0.0955 0.8658 0.6288; neighbours 1 Al at 1.81 Å, 1 Sn at 2.07 Å, 2 Ba at 2.75–3.11 Å
O ×1 at 0.9838 0.6288 0.2106; neighbours 2 Sn at 1.93–2.35 Å, 2 Ba at 2.62–2.69 Å
O ×1 at 0.9808 0.4115 0.7979; neighbours 2 Sn at 1.94–2.34 Å, 2 Ba at 2.72–2.89 Å
Volume 216.8 Å³ per formula unit, formation energy -2.190 eV/atom

Ba2AlSn3O8
Space group Amm2 (No. 38), 28 atoms in the conventional cell
Cell: a = 11.187 Å, b = 5.966 Å, c = 6.225 Å
Ba ×4 at 0.1734 0.0000 0.5202; neighbours 12 O at 2.78–3.56 Å
Al ×2 at 0.5000 0.0000 0.6570; neighbours 4 O at 1.85 Å
Sn ×4 at 0.3683 0.0000 0.0111; neighbours 5 O at 2.01–2.39 Å
Sn ×2 at 0.0000 0.0000 0.0139; neighbours 6 O at 2.11–2.17 Å
O ×8 at 0.3769 0.7933 0.6818; neighbours 1 Al at 1.85 Å, 2 Sn at 2.05–2.39 Å, 2 Ba at 2.78–3.56 Å
O ×4 at 0.0000 0.7483 0.2602; neighbours 2 Sn at 2.15–2.17 Å, 4 Ba at 2.86–2.94 Å
O ×4 at 0.1885 0.0000 0.0094; neighbours 2 Sn at 2.01–2.11 Å, 4 Ba at 2.99–3.18 Å
Volume 207.7 Å³ per formula unit, formation energy -2.232 eV/atom

TlBa2AlSn2O7
Space group P1 (No. 1), 13 atoms in the conventional cell
Cell: a = 4.209 Å, b = 4.226 Å, c = 11.866 Å, α = 91.14 °, β = 91.64 °, γ = 95.25 °
Ba ×1 at 0.5038 0.5402 0.1901; neighbours 8 O at 2.52–3.59 Å
Ba ×1 at 0.4750 0.5093 0.8104; neighbours 8 O at 2.54–3.51 Å
Al ×1 at 0.5410 0.4911 0.4998; neighbours 4 O at 1.83 Å
Tl ×1 at 0.9303 0.0158 0.9996; neighbours 4 O at 2.30–2.70 Å
Sn ×1 at 0.0847 0.0461 0.3861; neighbours 5 O at 1.96–2.21 Å, 1 Sn at 2.78 Å
Sn ×1 at 0.9856 0.9450 0.6138; neighbours 5 O at 1.96–2.22 Å, 1 Sn at 2.78 Å
O ×1 at 0.0620 0.9979 0.2214; neighbours 1 Sn at 1.96 Å, 1 Tl at 2.68 Å, 4 Ba at 2.83–3.45 Å
O ×1 at 0.6052 0.1805 0.3948; neighbours 1 Al at 1.84 Å, 2 Sn at 2.15–2.21 Å, 2 Ba at 2.93–3.59 Å
O ×1 at 0.2165 0.5578 0.3990; neighbours 1 Al at 1.83 Å, 2 Sn at 2.18 Å, 1 Ba at 2.79 Å
O ×1 at 0.8542 0.4239 0.6053; neighbours 1 Al at 1.84 Å, 2 Sn at 2.15–2.22 Å, 2 Ba at 2.98–3.51 Å
O ×1 at 0.2155 0.5077 0.0011; neighbours 2 Tl at 2.30–2.55 Å, 2 Ba at 2.52–2.54 Å
O ×1 at 0.4764 0.8124 0.6004; neighbours 1 Al at 1.83 Å, 2 Sn at 2.17–2.20 Å, 1 Ba at 2.82 Å
O ×1 at 0.0498 0.9723 0.7781; neighbours 1 Sn at 1.96 Å, 1 Tl at 2.70 Å, 4 Ba at 2.77–3.49 Å
Volume 210.1 Å³ per formula unit, formation energy -2.077 eV/atom

---

Relaxed crystal structures (±3 kJ/mol per atom)

Ba3Al10TiO20
Space group C2/m (No. 12), 68 atoms in the conventional cell
Cell: a = 15.530 Å, b = 11.346 Å, c = 4.962 Å, β = 107.79 °
Ba ×2 at 0.5000 0.5000 0.0000
Ba ×4 at 0.7792 0.5000 0.2494
Ti ×2 at 0.0000 0.5000 0.0000
Al ×8 at 0.1369 0.7136 0.1643
Al ×4 at 0.0000 0.3633 0.5000
Al ×8 at 0.3536 0.6394 0.3412
O ×8 at 0.9287 0.6229 0.1124
O ×8 at 0.8610 0.8495 0.9972
O ×4 at 0.9371 0.5000 0.6077
O ×4 at 0.3949 0.5000 0.4665
O ×8 at 0.2393 0.6429 0.3124
O ×8 at 0.9151 0.2551 0.5670
Volume 416.2 Å³ per formula unit, formation energy -11381 kJ/mol

---

TlBa2AlV2O7
Space group Pm (No. 6), 13 atoms in the conventional cell
Cell: a = 3.815 Å, b = 3.409 Å, c = 15.938 Å, β = 96.72 °
Ba ×1 at 0.6058 0.0000 0.1807
Ba ×1 at 0.1450 0.0000 0.7759
Al ×1 at 0.8545 0.0000 0.4783
Tl ×1 at 0.0191 0.5000 0.9776
V ×1 at 0.2925 0.5000 0.3599
V ×1 at 0.5565 0.5000 0.6257
O ×1 at 0.1247 0.5000 0.2513
O ×1 at 0.0097 0.5000 0.4564
O ×1 at 0.5335 0.0000 0.3818
O ×1 at 0.5770 0.0000 0.5583
O ×1 at 0.0524 0.0000 0.0760
O ×1 at 0.0880 0.5000 0.6329
O ×1 at 0.6410 0.5000 0.7453
Volume 205.8 Å³ per formula unit, formation energy -3016 kJ/mol

---

TlBa2AlW2O7
Space group Pmm2 (No. 25), 13 atoms in the conventional cell
Cell: a = 4.187 Å, b = 12.412 Å, c = 3.857 Å
Ba ×2 at 0.0000 0.6844 0.9429
Al ×1 at 0.0000 0.0000 0.4237
Tl ×1 at 0.5000 0.5000 0.5402
W ×2 at 0.5000 0.8703 0.4289
O ×2 at 0.5000 0.7135 0.4205
O ×2 at 0.0000 0.8542 0.4260
O ×2 at 0.5000 0.8715 0.9270
O ×1 at 0.0000 0.5000 0.2461
Volume 200.5 Å³ per formula unit, formation energy -2464 kJ/mol

---

BaAlV4O7
Space group P6_3mc (No. 186), 26 atoms in the conventional cell
Cell: a = 5.838 Å, c = 10.064 Å
Ba ×2 at 0.3333 0.6667 0.9931
Al ×2 at 0.3333 0.6667 0.3710
V ×6 at 0.1683 0.3365 0.6822
V ×2 at 0.0000 0.0000 0.9887
O ×6 at 0.1842 0.3685 0.4880
O ×2 at 0.0000 0.0000 0.2903
O ×6 at 0.5153 0.0306 0.7601
Volume 148.5 Å³ per formula unit, formation energy -3084 kJ/mol
Same arrangement of atoms: BaAlTi4O7, BaAlCr4O7